Relaxed crystal structure (computed, ±0.03 eV per atom)

### Li3Fe2P3O12
Space group P1 (No. 1), 40 atoms in the conventional cell
Cell: a = 8.253 Å, b = 8.273 Å, c = 8.867 Å, α = 62.25 °, β = 62.49 °, γ = 60.21 °
Li ×1 at 0.0784 0.7333 0.8545; neighbours 4 O at 1.92–2.16 Å
Li ×1 at 0.3308 0.0791 0.8534; neighbours 4 O at 1.90–2.10 Å
Li ×1 at 0.7623 0.4367 0.6472; neighbours 4 O at 1.97–2.41 Å
Li ×1 at 0.2641 0.6680 0.1450; neighbours 4 O at 1.91–2.20 Å
Li ×1 at 0.6707 0.9306 0.1347; neighbours 4 O at 1.91–2.09 Å
Li ×1 at 0.9220 0.2659 0.1285; neighbours 4 O at 1.92–2.06 Å
Fe ×1 at 0.3547 0.3453 0.9525; neighbours 6 O at 1.96–2.05 Å
Fe ×1 at 0.1516 0.1455 0.5601; neighbours 6 O at 1.92–2.06 Å
Fe ×1 at 0.8556 0.8571 0.4335; neighbours 6 O at 1.91–2.07 Å
Fe ×1 at 0.6528 0.6506 0.0428; neighbours 6 O at 1.96–2.06 Å
P ×1 at 0.0413 0.4605 0.7496; neighbours 4 O at 1.51–1.55 Å
P ×1 at 0.4592 0.7485 0.7475; neighbours 4 O at 1.51–1.56 Å
P ×1 at 0.7502 0.0432 0.7472; neighbours 4 O at 1.50–1.56 Å
P ×1 at 0.2518 0.9620 0.2444; neighbours 4 O at 1.50–1.57 Å
P ×1 at 0.5366 0.2513 0.2515; neighbours 4 O at 1.51–1.55 Å
P ×1 at 0.9574 0.5442 0.2463; neighbours 4 O at 1.51–1.56 Å
O ×1 at 0.1724 0.4965 0.8007; neighbours 1 P at 1.54 Å, 1 Li at 1.92 Å, 1 Fe at 2.02 Å
O ×1 at 0.1346 0.2524 0.7374; neighbours 1 P at 1.53 Å, 1 Li at 1.90 Å, 1 Fe at 2.06 Å
O ×1 at 0.0015 0.6090 0.5771; neighbours 1 P at 1.51 Å, 1 Fe at 1.95 Å
O ×1 at 0.4630 0.7933 0.8981; neighbours 1 P at 1.56 Å, 2 Li at 1.97–2.20 Å, 1 Fe at 2.03 Å
O ×1 at 0.2526 0.8756 0.7305; neighbours 1 P at 1.53 Å, 1 Li at 1.92 Å, 1 Fe at 2.03 Å
O ×1 at 0.4938 0.5308 0.8038; neighbours 1 P at 1.54 Å, 1 Fe at 1.97 Å, 1 Li at 1.97 Å
O ×1 at 0.5321 0.1678 0.8039; neighbours 1 P at 1.54 Å, 1 Li at 1.93 Å, 1 Fe at 1.98 Å
O ×1 at 0.7937 0.8490 0.9037; neighbours 1 P at 1.56 Å, 2 Li at 1.96–2.09 Å, 1 Fe at 2.06 Å
O ×1 at 0.8451 0.4701 0.9027; neighbours 1 P at 1.55 Å, 1 Fe at 1.96 Å, 1 Li at 2.06 Å
O ×1 at 0.1987 0.0058 0.4112; neighbours 1 P at 1.50 Å, 1 Fe at 1.93 Å
O ×1 at 0.1254 0.8613 0.2656; neighbours 1 P at 1.53 Å, 1 Li at 1.91 Å, 1 Fe at 2.04 Å
O ×1 at 0.3879 0.2023 0.4305; neighbours 1 P at 1.51 Å, 1 Fe at 1.92 Å
O ×1 at 0.6188 0.7873 0.5757; neighbours 1 P at 1.51 Å, 1 Fe at 1.98 Å, 1 Li at 2.41 Å
O ×1 at 0.8739 0.1489 0.7200; neighbours 1 P at 1.53 Å, 1 Li at 1.97 Å, 1 Fe at 2.06 Å
O ×1 at 0.7995 0.9996 0.5812; neighbours 1 P at 1.50 Å, 1 Fe at 1.91 Å
O ×1 at 0.1567 0.5365 0.0968; neighbours 1 P at 1.56 Å, 2 Li at 1.97–2.16 Å, 1 Fe at 2.05 Å
O ×1 at 0.2083 0.1563 0.0875; neighbours 1 P at 1.57 Å, 2 Li at 1.98–2.10 Å, 1 Fe at 2.03 Å
O ×1 at 0.4690 0.8349 0.1877; neighbours 1 P at 1.54 Å, 1 Li at 1.96 Å, 1 Fe at 2.00 Å
O ×1 at 0.5053 0.4692 0.1880; neighbours 1 P at 1.54 Å, 1 Li at 1.92 Å, 1 Fe at 1.99 Å
O ×1 at 0.7459 0.1254 0.2623; neighbours 1 P at 1.53 Å, 1 Li at 1.92 Å, 1 Fe at 2.05 Å
O ×1 at 0.5159 0.2027 0.1136; neighbours 1 P at 1.55 Å, 1 Li at 1.93 Å, 1 Fe at 1.96 Å
O ×1 at 0.9845 0.3970 0.4246; neighbours 1 P at 1.51 Å, 1 Li at 2.01 Å, 1 Fe at 2.01 Å
O ×1 at 0.8619 0.7522 0.2586; neighbours 1 P at 1.53 Å, 1 Li at 1.91 Å, 1 Fe at 2.07 Å
O ×1 at 0.8324 0.5047 0.1921; neighbours 1 P at 1.53 Å, 1 Fe at 1.99 Å, 1 Li at 1.99 Å
Volume 221.8 Å³ per formula unit, formation energy -48.28 eV per formula unit


Relaxed crystal structures (±0.7 kcal/mol per atom)

Rb2FeTiP3O12
Space group P2_13 (No. 198), 76 atoms in the conventional cell
Cell: a = 9.876 Å
Rb ×4 at 0.0719 0.0719 0.0719; neighbours 15 O at 2.86–3.53 Å
Rb ×4 at 0.2101 0.7101 0.7899; neighbours 15 O at 2.91–3.56 Å
Ti ×4 at 0.1420 0.3580 0.6420; neighbours 6 O at 1.92–1.95 Å
Fe ×4 at 0.0853 0.9147 0.4147; neighbours 6 O at 1.98–2.01 Å
P ×12 at 0.0447 0.7290 0.1255; neighbours 4 O at 1.51–1.55 Å
O ×12 at 0.0002 0.5844 0.1477; neighbours 1 P at 1.51 Å, 1 Fe at 1.98 Å, 2 Rb at 2.86–3.56 Å
O ×12 at 0.0100 0.9619 0.7951; neighbours 1 P at 1.55 Å, 1 Ti at 1.92 Å, 3 Rb at 3.00–3.38 Å
O ×12 at 0.0185 0.8133 0.2516; neighbours 1 P at 1.52 Å, 1 Fe at 2.01 Å, 3 Rb at 3.08–3.15 Å
O ×12 at 0.0832 0.1949 0.7369; neighbours 1 P at 1.54 Å, 1 Ti at 1.95 Å, 2 Rb at 2.91–3.53 Å
Volume 240.8 Å³ per formula unit, formation energy -1156 kcal/mol

Fe3SbP6O24
Space group R3 (No. 146), 102 atoms in the conventional cell
Cell: a = 8.098 Å, c = 21.559 Å
Fe ×3 at 0.6667 0.3333 0.1910; neighbours 6 O at 1.86 Å
Fe ×3 at 0.3333 0.6667 0.3107; neighbours 6 O at 1.97 Å
Fe ×3 at 0.3333 0.6667 0.0183; neighbours 6 O at 1.85 Å
Sb ×3 at 0.0000 0.0000 0.1389; neighbours 6 O at 1.92 Å
P ×9 at 0.9884 0.2764 0.2513; neighbours 4 O at 1.49–1.56 Å
P ×9 at 0.3878 0.3411 0.0813; neighbours 4 O at 1.49–1.56 Å
O ×9 at 0.7510 0.1952 0.0323; neighbours 1 P at 1.49 Å, 1 Fe at 1.97 Å
O ×9 at 0.8523 0.3573 0.2480; neighbours 1 P at 1.54 Å, 1 Fe at 1.88 Å
O ×9 at 0.1884 0.4305 0.2625; neighbours 1 P at 1.49 Å, 1 Fe at 1.97 Å
O ×9 at 0.9685 0.1786 0.1891; neighbours 1 P at 1.52 Å, 1 Sb at 1.92 Å
O ×9 at 0.4901 0.3638 0.1444; neighbours 1 P at 1.56 Å, 1 Fe at 1.86 Å
O ×9 at 0.1696 0.2194 0.0903; neighbours 1 P at 1.55 Å, 1 Sb at 1.92 Å
O ×9 at 0.4310 0.5466 0.0677; neighbours 1 P at 1.55 Å, 1 Fe at 1.86 Å
O ×9 at 0.8798 0.7827 0.3028; neighbours 1 P at 1.56 Å, 1 Fe at 1.85 Å
Volume 408.2 Å³ per formula unit, formation energy -1507 kcal/mol

FeSbP4O14
Space group Pna2_1 (No. 33), 80 atoms in the conventional cell
Cell: a = 7.813 Å, b = 15.819 Å, c = 7.841 Å
Fe ×4 at 0.9885 0.3737 0.3980; neighbours 6 O at 1.95–2.09 Å
Sb ×4 at 0.9783 0.1228 0.8956; neighbours 6 O at 1.92–1.95 Å
P ×4 at 0.8931 0.1745 0.5078; neighbours 4 O at 1.49–1.60 Å
P ×4 at 0.5928 0.1856 0.0095; neighbours 4 O at 1.48–1.56 Å
P ×4 at 0.9002 0.9320 0.7737; neighbours 4 O at 1.48–1.56 Å
P ×4 at 0.8770 0.4271 0.7970; neighbours 4 O at 1.48–1.60 Å
O ×4 at 0.9320 0.2508 0.4034; neighbours 1 P at 1.49 Å, 1 Fe at 2.00 Å
O ×4 at 0.6907 0.4362 0.8606; neighbours 1 P at 1.55 Å, 1 Sb at 1.92 Å
O ×4 at 0.8601 0.0259 0.8026; neighbours 1 P at 1.54 Å, 1 Sb at 1.93 Å
O ×4 at 0.7098 0.1488 0.5243; neighbours 1 P at 1.49 Å, 1 Fe at 2.02 Å
O ×4 at 0.9894 0.1836 0.6814; neighbours 1 P at 1.56 Å, 1 Sb at 1.94 Å
O ×4 at 0.9773 0.5015 0.8548; neighbours 1 P at 1.48 Å, 1 Fe at 2.02 Å
O ×4 at 0.8961 0.6448 0.6786; neighbours 1 P at 1.48 Å, 1 Fe at 1.96 Å
O ×4 at 0.9895 0.0936 0.4316; neighbours 2 P at 1.56–1.60 Å
O ×4 at 0.7391 0.8832 0.7600; neighbours 1 P at 1.48 Å, 1 Fe at 2.09 Å
O ×4 at 0.9376 0.3448 0.8997; neighbours 2 P at 1.56–1.60 Å
O ×4 at 0.8774 0.4035 0.6126; neighbours 1 P at 1.49 Å, 1 Fe at 1.95 Å
O ×4 at 0.5691 0.2813 0.0201; neighbours 1 P at 1.53 Å, 1 Sb at 1.94 Å
O ×4 at 0.9729 0.0732 0.1229; neighbours 1 P at 1.55 Å, 1 Sb at 1.95 Å
O ×4 at 0.7519 0.1704 0.9035; neighbours 1 P at 1.51 Å, 1 Sb at 1.92 Å
Volume 242.3 Å³ per formula unit, formation energy -1028 kcal/mol

FeSb3P6O24
Space group R3 (No. 146), 102 atoms in the conventional cell
Cell: a = 8.261 Å, c = 22.082 Å
Fe ×3 at 0.6667 0.3333 0.1879; neighbours 6 O at 1.97–1.99 Å
Sb ×3 at 0.0000 0.0000 0.1481; neighbours 6 O at 1.94 Å
Sb ×3 at 0.3333 0.6667 0.0247; neighbours 6 O at 1.93 Å
Sb ×3 at 0.3333 0.6667 0.3096; neighbours 6 O at 1.93 Å
P ×9 at 0.3834 0.0474 0.0853; neighbours 4 O at 1.49–1.55 Å
P ×9 at 0.7129 0.9977 0.2492; neighbours 4 O at 1.49–1.55 Å
O ×9 at 0.1891 0.1999 0.3097; neighbours 1 P at 1.54 Å, 1 Sb at 1.93 Å
O ×9 at 0.2190 0.0823 0.0974; neighbours 1 P at 1.55 Å, 1 Sb at 1.94 Å
O ×9 at 0.2971 0.8351 0.0760; neighbours 1 P at 1.54 Å, 1 Sb at 1.93 Å
O ×9 at 0.5268 0.1126 0.1339; neighbours 1 P at 1.49 Å, 1 Fe at 1.99 Å
O ×9 at 0.7793 0.9129 0.1990; neighbours 1 P at 1.55 Å, 1 Sb at 1.95 Å
O ×9 at 0.7544 0.1913 0.2362; neighbours 1 P at 1.49 Å, 1 Fe at 1.97 Å
O ×9 at 0.5027 0.8608 0.2550; neighbours 1 P at 1.53 Å, 1 Sb at 1.93 Å
O ×9 at 0.6832 0.5388 0.0239; neighbours 1 P at 1.54 Å, 1 Sb at 1.94 Å
Volume 435.1 Å³ per formula unit, formation energy -1696 kcal/mol


Isostructural Li4Fe3EP4O16, E = V, Mn, Co, Ni and Cu, Pm (No. 6) (±0.03 eV per atom)

compound       a (Å)  b (Å)  c (Å)   β (°)  volume per formula unit (Å³)  energy of formation (eV per formula unit)
Li4Fe3VP4O16   4.663  5.967  10.257  90.1   285.4                         -67.97
Li4Fe3MnP4O16  4.670  5.988  10.284  90.1   287.6                         -68.17
Li4Fe3CoP4O16  4.662  5.948  10.214  90.0   283.2                         -66.27
Li4Fe3NiP4O16  4.657  5.932  10.174  90.1   281.1                         -66.14
Li4Fe3CuP4O16  4.664  5.998  10.111  91.0   282.8                         -65.04